Crystal structures (calculated, ±0.05 eV/atom)

### K2HNS2O6
Space group Cc (No. 9), 48 atoms in the conventional cell
Cell: a = 12.318 Å, b = 7.406 Å, c = 7.129 Å, β = 91.36 °
K ×4 at 0.1552 0.8635 0.8631; neighbours 9 O at 2.66–3.32 Å
K ×4 at 0.8489 0.8579 0.6464; neighbours 9 O at 2.66–3.10 Å
H ×4 at 0.5223 0.0397 0.6702; neighbours 1 N at 1.02 Å
S ×4 at 0.6012 0.8332 0.8596; neighbours 3 O at 1.45 Å, 1 N at 1.66 Å
S ×4 at 0.3981 0.8172 0.6359; neighbours 3 O at 1.44 Å, 1 N at 1.67 Å
N ×4 at 0.4975 0.9311 0.7466; neighbours 1 H at 1.02 Å, 2 S at 1.66 Å
O ×4 at 0.4438 0.2887 0.9853; neighbours 1 S at 1.45 Å, 3 K at 2.71–3.10 Å
O ×4 at 0.6715 0.9844 0.9031; neighbours 1 S at 1.45 Å, 3 K at 2.83–3.03 Å
O ×4 at 0.3533 0.7019 0.7790; neighbours 1 S at 1.45 Å, 3 K at 2.66–2.80 Å
O ×4 at 0.6500 0.7015 0.7367; neighbours 1 S at 1.45 Å, 3 K at 2.66–2.80 Å
O ×4 at 0.3260 0.9597 0.5732; neighbours 1 S at 1.44 Å, 3 K at 2.87–3.07 Å
O ×4 at 0.5556 0.2519 0.5244; neighbours 1 S at 1.46 Å, 3 K at 2.81–3.32 Å
Volume 162.6 Å³ per formula unit, formation energy −1.591 eV/atom

### CeSe2
Space group P2_1/c (No. 14), 12 atoms in the conventional cell
Cell: a = 8.463 Å, b = 4.192 Å, c = 8.369 Å, β = 90.03 °
Ce ×4 at 0.7243 0.7773 0.3726; neighbours 9 Se at 2.98–3.25 Å
Se ×4 at 0.0022 0.6800 0.6167; neighbours 1 Se at 2.47 Å, 4 Ce at 3.01–3.25 Å
Se ×4 at 0.3667 0.7437 0.8751; neighbours 5 Ce at 2.98–3.17 Å
Volume 74.2 Å³ per formula unit, formation energy −1.965 eV/atom

### NiGd3GaSe7
Space group P6_3 (No. 173), 24 atoms in the conventional cell
Cell: a = 9.960 Å, c = 6.415 Å
Gd ×6 at 0.7851 0.6244 0.1786; neighbours 9 Se at 2.86–3.94 Å
Ga ×2 at 0.3333 0.6667 0.1006; neighbours 4 Se at 2.37–2.38 Å
Ni ×2 at 0.0000 0.0000 0.5008; neighbours 6 Se at 2.55–2.65 Å
Se ×6 at 0.9182 0.4784 0.4493; neighbours 1 Ga at 2.38 Å, 4 Gd at 2.91–3.87 Å
Se ×2 at 0.3333 0.6667 0.4696; neighbours 1 Ga at 2.37 Å, 3 Gd at 2.86 Å
Se ×6 at 0.7638 0.8959 0.2640; neighbours 2 Ni at 2.55–2.65 Å, 4 Gd at 2.87–3.94 Å
Volume 275.5 Å³ per formula unit, formation energy −1.559 eV/atom
Same arrangement of atoms: NiNd3GaSe7

### Ba2SrV2O8
Space group R3m (No. 160), 39 atoms in the conventional cell
Cell: a = 5.686 Å, c = 20.877 Å
Ba ×3 at 0.0000 0.0000 0.7956; neighbours 10 O at 2.57–2.89 Å
Ba ×3 at 0.0000 0.0000 0.9997; neighbours 12 O at 2.71–3.29 Å
Sr ×3 at 0.3333 0.6667 0.8716; neighbours 10 O at 2.52–2.89 Å
V ×3 at 0.6667 0.3333 0.7412; neighbours 4 O at 1.71 Å
V ×3 at 0.6667 0.3333 0.9246; neighbours 4 O at 1.69–1.71 Å
O ×3 at 0.3333 0.6667 0.9924; neighbours 1 V at 1.71 Å, 1 Sr at 2.52 Å, 3 Ba at 3.29 Å
O ×3 at 0.0000 0.0000 0.6724; neighbours 1 V at 1.69 Å, 4 Ba at 2.57–3.29 Å
O ×9 at 0.5034 0.4966 0.7701; neighbours 1 V at 1.72 Å, 1 Sr at 2.70 Å, 3 Ba at 2.74–2.89 Å
O ×9 at 0.8307 0.1693 0.8973; neighbours 1 V at 1.71 Å, 2 Ba at 2.70 Å, 2 Sr at 2.89 Å
Volume 194.8 Å³ per formula unit, formation energy −3.082 eV/atom

### Mo3FeAs4
Space group Pm (No. 6), 8 atoms in the conventional cell
Cell: a = 5.938 Å, b = 3.334 Å, c = 6.350 Å, β = 90.04 °
Fe ×1 at 0.5106 0.0000 0.3160; neighbours 6 As at 2.46–2.69 Å, 4 Mo at 2.91–3.09 Å, 2 Fe at 3.33 Å
Mo ×1 at 0.0102 0.0000 0.1846; neighbours 6 As at 2.49–2.61 Å, 4 Mo at 2.90–3.33 Å, 2 Fe at 3.08 Å
Mo ×1 at 0.4874 0.5000 0.6914; neighbours 6 As at 2.50–2.66 Å, 2 Fe at 2.91 Å, 4 Mo at 3.03–3.33 Å
Mo ×1 at 0.9939 0.5000 0.8119; neighbours 6 As at 2.55–2.68 Å, 6 Mo at 2.90–3.33 Å
As ×1 at 0.6919 0.0000 0.9278; neighbours 5 Mo at 2.49–2.56 Å, 1 Fe at 2.69 Å
As ×1 at 0.1902 0.0000 0.5602; neighbours 1 Fe at 2.46 Å, 5 Mo at 2.57–2.61 Å
As ×1 at 0.3147 0.5000 0.0783; neighbours 2 Fe at 2.53 Å, 4 Mo at 2.55–2.66 Å
As ×1 at 0.8011 0.5000 0.4300; neighbours 4 Mo at 2.50–2.68 Å, 2 Fe at 2.50 Å
Volume 125.7 Å³ per formula unit, formation energy −0.270 eV/atom

### Li11Ge6
Space group Cmcm (No. 63), 68 atoms in the conventional cell
Cell: a = 4.312 Å, b = 24.513 Å, c = 10.538 Å
Li ×8 at 0.5000 0.1775 0.3821; neighbours 7 Li at 2.58–2.91 Å, 4 Ge at 2.66–2.82 Å
Li ×8 at 0.0000 0.4154 0.5025; neighbours 5 Li at 2.58–3.04 Å, 5 Ge at 2.60–3.09 Å
Li ×4 at 0.5000 0.1432 0.7500; neighbours 5 Li at 2.88–3.02 Å, 10 Ge at 2.97–3.06 Å
Li ×4 at 0.5000 0.0247 0.7500; neighbours 5 Ge at 2.58–2.78 Å, 7 Li at 2.91–3.04 Å
Li ×4 at 0.0000 0.1390 0.2500; neighbours 2 Ge at 2.59 Å, 6 Li at 2.73–2.93 Å
Li ×8 at 0.0000 0.0348 0.3849; neighbours 4 Ge at 2.73–2.82 Å, 7 Li at 2.75–2.97 Å
Li ×8 at 0.0000 0.2570 0.1057; neighbours 5 Ge at 2.66–2.83 Å, 7 Li at 2.85–3.12 Å
Ge ×4 at 0.0000 0.4193 0.7500; neighbours 11 Li at 2.58–2.82 Å
Ge ×4 at 0.0000 0.2299 0.7500; neighbours 2 Ge at 2.51 Å, 8 Li at 2.66–3.03 Å
Ge ×8 at 0.5000 0.3285 0.0545; neighbours 2 Ge at 2.48–2.51 Å, 9 Li at 2.69–3.09 Å
Ge ×8 at 0.5000 0.4238 0.1344; neighbours 2 Ge at 2.44–2.48 Å, 8 Li at 2.60–2.97 Å
Volume 278.5 Å³ per formula unit, formation energy −0.331 eV/atom